## Crystal structures (computed, machine-learned potential, ±0.04 eV/atom)

Ba2ScUO6
Space group Fm-3m (No. 225), 40 atoms in the conventional cell
Cell: a = 8.475 Å
Ba ×8 at 0.7500 0.7500 0.2500
Sc ×4 at 0.0000 0.5000 0.0000
U ×4 at 0.5000 0.5000 0.0000
O ×24 at 0.7520 0.5000 0.0000
Volume 152.2 Å³ per formula unit, formation energy −3.648 eV/atom
Same arrangement of atoms: RbK2NdF6, Sr2InWO6, Rb2NaIrF6, Rb2TlAuI6

BaSe2O6
Space group P-1 (No. 2), 18 atoms in the conventional cell
Cell: a = 4.862 Å, b = 7.118 Å, c = 10.727 Å, α = 102.69 °, β = 97.12 °, γ = 107.54 °
Ba ×2 at 0.5826 0.7419 0.8681
Se ×2 at 0.0686 0.6573 0.1037
Se ×2 at 0.8001 0.5627 0.5107
O ×2 at 0.4954 0.9833 0.6440
O ×2 at 0.3078 0.0592 0.6278
O ×2 at 0.7845 0.4982 0.6646
O ×2 at 0.0135 0.6578 0.7705
O ×2 at 0.1991 0.8497 0.0340
O ×2 at 0.2791 0.3512 0.8907
Volume 169.0 Å³ per formula unit, formation energy −0.900 eV/atom

BaSe2O6
Space group P1 (No. 1), 18 atoms in the conventional cell
Cell: a = 5.479 Å, b = 7.892 Å, c = 7.918 Å, α = 64.51 °, β = 88.87 °, γ = 70.66 °
Ba ×1 at 0.2056 0.2533 0.8851
Ba ×1 at 0.8725 0.7481 0.1316
Se ×1 at 0.6753 0.2776 0.1751
Se ×1 at 0.3782 0.7306 0.8358
Se ×1 at 0.7974 0.9717 0.4966
Se ×1 at 0.2609 0.0316 0.5139
O ×1 at 0.5220 0.5224 0.5923
O ×1 at 0.2964 0.4463 0.3748
O ×1 at 0.6066 0.5057 0.4541
O ×1 at 0.1560 0.4834 0.4996
O ×1 at 0.7729 0.0666 0.6714
O ×1 at 0.2855 0.9390 0.3366
O ×1 at 0.5776 0.0081 0.7862
O ×1 at 0.4877 0.9915 0.2268
O ×1 at 0.7742 0.1705 0.0304
O ×1 at 0.2783 0.8478 0.9715
O ×1 at 0.1545 0.6262 0.8466
O ×1 at 0.8983 0.3797 0.1714
Volume 144.3 Å³ per formula unit, formation energy −0.895 eV/atom

Ba2Sm3Si3SeO12
Space group P6_3/m (No. 176), 42 atoms in the conventional cell
Cell: a = 9.973 Å, c = 7.036 Å
Ba ×4 at 0.3333 0.6667 0.4981
Sm ×6 at 0.9966 0.2608 0.2500
Si ×6 at 0.3620 0.3832 0.2500
Se ×2 at 0.0000 0.0000 0.5000
O ×12 at 0.2473 0.3468 0.4321
O ×6 at 0.4869 0.5691 0.2500
O ×6 at 0.7190 0.1651 0.2500
Volume 303.1 Å³ per formula unit, formation energy −3.347 eV/atom

BaSm4Si3SeO12
Space group P6_3 (No. 173), 42 atoms in the conventional cell
Cell: a = 9.819 Å, c = 6.946 Å
Ba ×2 at 0.6667 0.3333 0.0024
Sm ×6 at 0.7519 0.7478 0.7460
Sm ×2 at 0.6667 0.3333 0.5000
Si ×6 at 0.4011 0.3736 0.7523
Se ×2 at 0.0000 0.0000 0.4926
O ×6 at 0.8953 0.6401 0.9354
O ×6 at 0.9114 0.6507 0.5626
O ×6 at 0.6838 0.5230 0.2774
O ×6 at 0.5927 0.4802 0.7279
Volume 290.0 Å³ per formula unit, formation energy −3.463 eV/atom

Ba2SmSeO6
Space group Fm-3m (No. 225), 40 atoms in the conventional cell
Cell: a = 8.371 Å
Ba ×8 at 0.7500 0.7500 0.2500
Sm ×4 at 0.0000 0.0000 0.5000
Se ×4 at 0.5000 0.0000 0.5000
O ×24 at 0.7310 0.0000 0.5000
Volume 146.6 Å³ per formula unit, formation energy −2.491 eV/atom
Same arrangement of atoms: Rb2LiMoI6, Ba2ZnMoO6, Sr2CoTaO6, NdEu2TaO6

Ba2SnSe4O5
Space group P2_1/c (No. 14), 48 atoms in the conventional cell
Cell: a = 13.473 Å, b = 5.778 Å, c = 13.510 Å, β = 90.07 °
Ba ×4 at 0.5901 0.3988 0.6121
Ba ×4 at 0.8937 0.1752 0.0818
Sn ×4 at 0.7779 0.5745 0.8338
Se ×4 at 0.5933 0.4897 0.8904
Se ×4 at 0.9586 0.0985 0.3269
Se ×4 at 0.7365 0.0006 0.8641
Se ×4 at 0.7348 0.6495 0.0972
O ×4 at 0.5413 0.2761 0.4256
O ×4 at 0.9772 0.1703 0.9077
O ×4 at 0.7348 0.4683 0.4943
O ×4 at 0.7865 0.6315 0.6839
O ×4 at 0.7378 0.1075 0.6640
Volume 262.9 Å³ per formula unit, formation energy −1.321 eV/atom

Ba2SrSeO6
Space group Fm-3m (No. 225), 40 atoms in the conventional cell
Cell: a = 8.317 Å
Ba ×8 at 0.7500 0.2500 0.2500
Sr ×4 at 0.0000 0.0000 0.0000
Se ×4 at 0.0000 0.5000 0.0000
O ×24 at 0.7162 0.0000 0.0000
Volume 143.9 Å³ per formula unit, formation energy −2.441 eV/atom
Same arrangement of atoms: K2TlAsF6, CsRb2AsBr6, CsRb2SbCl6